# Crystal structures (computed, ±1.2 kcal/mol per atom)

### LaCl3O3
Space group P1 (No. 1), 7 atoms in the conventional cell
Cell: a = 4.174 Å, b = 5.466 Å, c = 7.720 Å, α = 73.15 °, β = 84.52 °, γ = 68.36 °
La ×1 at 0.9438 0.9471 0.9571
Cl ×1 at 0.2327 0.3678 0.9574
Cl ×1 at 0.5229 0.8036 0.3149
Cl ×1 at 0.5099 0.9112 0.7019
O ×1 at 0.8326 0.9071 0.2812
O ×1 at 0.5002 0.7377 0.1269
O ×1 at 0.9580 0.3257 0.6606
Volume 156.7 Å³ per formula unit, formation energy -175 kcal/mol

---

### Ta2MoO8
Space group C2/c (No. 15), 44 atoms in the conventional cell
Cell: a = 19.026 Å, b = 5.901 Å, c = 5.008 Å, β = 90.58 °
Ta ×8 at 0.1391 0.1885 0.2540
Mo ×4 at 0.5000 0.1702 0.2500
O ×8 at 0.0583 0.1518 0.5804
O ×8 at 0.0543 0.3880 0.0713
O ×8 at 0.1678 0.0931 0.9163
O ×8 at 0.1935 0.6053 0.8770
Volume 140.6 Å³ per formula unit, formation energy -599 kcal/mol

---

### IrCN6SCl2O8
Space group P1 (No. 1), 76 atoms in the conventional cell
Cell: a = 7.532 Å, b = 11.280 Å, c = 15.476 Å, α = 91.20 °, β = 90.64 °, γ = 91.30 °
Ir: neighbours 2 N at 1.70–1.76 Å, 3 O at 2.10–2.41 Å, 1 S at 2.35–2.37 Å, 1 Cl at 2.90–2.93 Å
C: neighbours 1 N at 1.16 Å, 1 S at 1.68 Å
S: neighbours 1 C at 1.68 Å, 1 Ir at 2.35–2.37 Å
N: neighbours 0 to 1 Ir at 1.70–1.76 Å, 0 to 1 N at 1.10 Å, 0 to 1 O at 1.07 Å, 0 to 1 C at 1.16 Å
Cl: neighbours 3 to 4 O at 1.41–1.63 Å, 0 to 1 Ir at 2.90–2.93 Å
O: neighbours 0 to 1 Cl at 1.41–1.63 Å, 0 to 1 N at 1.07 Å, 0 to 1 Ir at 2.10–2.41 Å
Volume 328.6 Å³ per formula unit, formation energy 205 kcal/mol

---

### NaLi3Fe2Ti2P6O24
Space group P1 (No. 1), 114 atoms in the conventional cell
Cell: a = 8.309 Å, b = 8.811 Å, c = 20.571 Å, α = 92.68 °, β = 90.04 °, γ = 118.13 °
Na: neighbours 6 O at 2.37–2.80 Å
Li: neighbours 4 O at 1.87–2.17 Å
Ti: neighbours 6 O at 1.82–2.10 Å
Fe: neighbours 6 O at 1.88–2.14 Å
P: neighbours 4 O at 1.50–1.56 Å
O: neighbours 1 P at 1.50–1.56 Å, 0 to 1 Li at 1.87–2.17 Å, 0 to 1 Ti at 1.82–2.10 Å, 0 to 1 Na at 2.37–2.80 Å, 0 to 1 Fe at 1.88–2.14 Å
Volume 442.1 Å³ per formula unit, formation energy -2272 kcal/mol

---

### Pm2NiPd
Space group Fm-3m (No. 225), 16 atoms in the conventional cell
Cell: a = 6.978 Å
Pm ×8 at 0.7500 0.2500 0.2500
Ni ×4 at 0.0000 0.0000 0.0000
Pd ×4 at 0.0000 0.5000 0.0000
Volume 84.9 Å³ per formula unit, formation energy -51 kcal/mol

---

### KInW4O12
Space group Amm2 (No. 38), 36 atoms in the conventional cell
Cell: a = 7.706 Å, b = 7.622 Å, c = 7.577 Å
K ×2 at 0.5000 0.5000 0.4896
In ×2 at 0.0000 0.5000 0.0147
W ×8 at 0.7463 0.7473 0.2482
O ×8 at 0.7537 0.7836 0.9987
O ×4 at 0.8089 0.5000 0.8059
O ×4 at 0.7159 0.5000 0.2133
O ×4 at 0.5000 0.2825 0.7559
O ×4 at 0.0000 0.6951 0.2210
Volume 222.5 Å³ per formula unit, formation energy -847 kcal/mol

---

### Ce8Gd2O19
Space group P-4m2 (No. 115), 29 atoms in the conventional cell
Cell: a = 3.815 Å, c = 26.995 Å
Ce ×2 at 0.5000 0.0000 0.1508
Ce ×2 at 0.0000 0.5000 0.2507
Ce ×2 at 0.5000 0.0000 0.3504
Ce ×2 at 0.0000 0.5000 0.4501
Gd ×2 at 0.5000 0.0000 0.9440
O ×2 at 0.0000 0.0000 0.3019
O ×2 at 0.5000 0.5000 0.3996
O ×1 at 0.0000 0.0000 0.5000
O ×2 at 0.5000 0.5000 0.8025
O ×2 at 0.0000 0.0000 0.7966
O ×2 at 0.0000 0.0000 0.8946
O ×2 at 0.5000 0.5000 0.9056
O ×1 at 0.0000 0.0000 0.0000
O ×2 at 0.5000 0.5000 0.2989
O ×2 at 0.0000 0.0000 0.4009
O ×1 at 0.5000 0.5000 0.5000
Volume 392.9 Å³ per formula unit, formation energy -2530 kcal/mol

---

### Li4Co3Ni3Fe2O16
Space group Cm (No. 8), 56 atoms in the conventional cell
Cell: a = 9.724 Å, b = 5.614 Å, c = 9.245 Å, β = 90.01 °
Li ×2 at 0.1696 0.5000 0.8923
Li ×2 at 0.4980 0.5000 0.9977
Li ×2 at 0.4989 0.5000 0.4970
Li ×2 at 0.8346 0.5000 0.3916
Fe ×2 at 0.1633 0.5000 0.4943
Fe ×2 at 0.8309 0.5000 0.9965
Co ×4 at 0.0841 0.2537 0.2142
Co ×2 at 0.6693 0.5000 0.7147
Ni ×2 at 0.3306 0.5000 0.2148
Ni ×4 at 0.9156 0.2534 0.7149
O ×4 at 0.0791 0.2414 0.6015
O ×2 at 0.0173 0.5000 0.3303
O ×2 at 0.1680 0.5000 0.1098
O ×2 at 0.4983 0.5000 0.3100
O ×2 at 0.4990 0.5000 0.8094
O ×4 at 0.2412 0.2769 0.3328
O ×2 at 0.6596 0.5000 0.1037
O ×2 at 0.3390 0.5000 0.6039
O ×4 at 0.7601 0.2758 0.8327
O ×2 at 0.8348 0.5000 0.6119
O ×4 at 0.9191 0.2412 0.1029
O ×2 at 0.9830 0.5000 0.8324
Volume 252.3 Å³ per formula unit, formation energy -939 kcal/mol

# Crystal structure (±0.05 eV per atom)

PbAl2HC2O10
Space group Pnma (No. 62), 64 atoms in the conventional cell
Cell: a = 15.925 Å, b = 5.975 Å, c = 9.220 Å
Al ×8 at 0.7986 0.4755 0.1529; neighbours 6 O at 1.80–1.93 Å
H ×4 at 0.5814 0.2500 0.3566
Pb ×4 at 0.8855 0.2500 0.4725; neighbours 7 O at 2.22–3.06 Å
C ×4 at 0.5540 0.2500 0.6965; neighbours 3 O at 1.26–1.31 Å
C ×4 at 0.6472 0.2500 0.0556; neighbours 3 O at 1.24–1.30 Å
O ×4 at 0.9722 0.2500 0.7905; neighbours 1 C at 1.31 Å
O ×8 at 0.6872 0.0651 0.0832; neighbours 1 C at 1.30 Å, 1 Al at 1.90 Å, 1 Pb at 2.43 Å
O ×8 at 0.9136 0.5585 0.1914; neighbours 1 C at 1.26 Å, 1 Al at 1.93 Å
O ×4 at 0.7380 0.2500 0.7266; neighbours 1 O at 1.58 Å, 2 Al at 1.87 Å
O ×4 at 0.7150 0.2500 0.5598; neighbours 1 O at 1.58 Å, 2 Al at 1.86 Å, 1 Pb at 2.83 Å
O ×4 at 0.8315 0.2500 0.0167; neighbours 2 Al at 1.92 Å
O ×4 at 0.7996 0.2500 0.2826; neighbours 2 Al at 1.80 Å, 1 Pb at 2.22 Å
O ×4 at 0.5758 0.2500 0.0025; neighbours 1 C at 1.24 Å, 3 Pb at 3.04–3.06 Å
Volume 219.3 Å³ per formula unit, formation energy -21.74 eV per formula unit